Crystal structures (computed, ±3 kJ/mol per atom)

### Ba2CuP2O9
Space group P2_1/m (No. 11), 28 atoms in the conventional cell
Cell: a = 8.407 Å, b = 5.701 Å, c = 8.843 Å, β = 111.08 °
Ba ×2 at 0.2805 0.7500 0.3950; neighbours 10 O at 2.70–3.03 Å
Ba ×2 at 0.7170 0.7500 0.2357; neighbours 11 O at 2.69–3.28 Å
Cu ×2 at 0.0000 0.5000 0.0000; neighbours 4 O at 1.80–1.86 Å
P ×2 at 0.0062 0.2500 0.3103; neighbours 4 O at 1.51–1.57 Å
P ×2 at 0.4517 0.2500 0.2116; neighbours 4 O at 1.51–1.57 Å
O ×4 at 0.9871 0.4776 0.2048; neighbours 1 P at 1.57 Å, 1 Cu at 1.86 Å, 2 Ba at 2.84–2.89 Å
O ×2 at 0.1840 0.2500 0.4386; neighbours 1 P at 1.52 Å, 3 Ba at 2.69–3.03 Å
O ×2 at 0.8636 0.2500 0.3767; neighbours 1 P at 1.51 Å, 3 Ba at 2.70–3.18 Å
O ×4 at 0.4973 0.4686 0.3156; neighbours 1 P at 1.51 Å, 3 Ba at 2.70–2.86 Å
O ×2 at 0.2712 0.2500 0.0809; neighbours 1 P at 1.54 Å, 1 Ba at 2.84 Å
O ×2 at 0.5384 0.2500 0.0813; neighbours 1 P at 1.57 Å, 3 Ba at 2.85–3.28 Å
O ×2 at 0.1393 0.7500 0.0669; neighbours 2 Cu at 1.80 Å, 1 Ba at 2.71 Å
Volume 197.7 Å³ per formula unit, formation energy -3324 kJ/mol

### Li6ScFe5Si12O36
Space group P1 (No. 1), 60 atoms in the conventional cell
Cell: a = 6.488 Å, b = 9.356 Å, c = 10.900 Å, α = 77.19 °, β = 79.13 °, γ = 77.63 °
Li ×1 at 0.2500 0.0848 0.3316; neighbours 4 O at 2.01–2.10 Å
Li ×1 at 0.2526 0.4129 0.6658; neighbours 4 O at 2.01–2.13 Å
Li ×1 at 0.7467 0.2531 0.0000; neighbours 4 O at 2.02–2.14 Å
Li ×1 at 0.2488 0.7511 0.0034; neighbours 4 O at 1.99–2.12 Å
Li ×1 at 0.7518 0.5811 0.3340; neighbours 4 O at 2.01–2.08 Å
Li ×1 at 0.7433 0.9215 0.6632; neighbours 4 O at 2.04–2.16 Å
Sc ×1 at 0.1001 0.6835 0.7834; neighbours 6 O at 1.99–2.19 Å
Fe ×1 at 0.0994 0.0163 0.1179; neighbours 6 O at 1.91–2.15 Å
Fe ×1 at 0.1044 0.3481 0.4499; neighbours 6 O at 1.91–2.14 Å
Fe ×1 at 0.8973 0.3192 0.2162; neighbours 6 O at 1.91–2.14 Å
Fe ×1 at 0.8979 0.6503 0.5467; neighbours 6 O at 1.91–2.15 Å
Fe ×1 at 0.8944 0.9873 0.8839; neighbours 6 O at 1.91–2.14 Å
Si ×1 at 0.2099 0.0038 0.6152; neighbours 4 O at 1.60–1.63 Å
Si ×1 at 0.3879 0.0474 0.8432; neighbours 4 O at 1.60–1.64 Å
Si ×1 at 0.2107 0.3318 0.9498; neighbours 4 O at 1.59–1.64 Å
Si ×1 at 0.3864 0.3854 0.1744; neighbours 4 O at 1.60–1.64 Å
Si ×1 at 0.6147 0.2813 0.4919; neighbours 4 O at 1.60–1.64 Å
Si ×1 at 0.2071 0.6709 0.2811; neighbours 4 O at 1.60–1.64 Å
Si ×1 at 0.7904 0.3314 0.7177; neighbours 4 O at 1.60–1.64 Å
Si ×1 at 0.3888 0.7161 0.5053; neighbours 4 O at 1.60–1.63 Å
Si ×1 at 0.6154 0.6167 0.8258; neighbours 4 O at 1.59–1.63 Å
Si ×1 at 0.7914 0.6650 0.0542; neighbours 4 O at 1.60–1.63 Å
Si ×1 at 0.6093 0.9507 0.1587; neighbours 4 O at 1.60–1.64 Å
Si ×1 at 0.7921 0.9965 0.3840; neighbours 4 O at 1.60–1.63 Å
O ×1 at 0.1175 0.1389 0.5105; neighbours 1 Si at 1.60 Å, 1 Fe at 1.91 Å, 1 Li at 2.10 Å
O ×1 at 0.3523 0.0581 0.6976; neighbours 2 Si at 1.62 Å
O ×1 at 0.0320 0.2499 0.0516; neighbours 1 Si at 1.64 Å, 2 Fe at 2.02–2.12 Å, 1 Li at 2.03 Å
O ×1 at 0.3706 0.0383 0.1489; neighbours 1 Si at 1.60 Å, 1 Fe at 1.91 Å, 1 Li at 2.10 Å
O ×1 at 0.3677 0.2133 0.8704; neighbours 2 Si at 1.62 Å
O ×1 at 0.2004 0.3069 0.2720; neighbours 1 Si at 1.64 Å, 1 Li at 2.01 Å, 2 Fe at 2.02–2.14 Å
O ×1 at 0.1133 0.4651 0.8462; neighbours 1 Si at 1.59 Å, 1 Sc at 1.99 Å, 1 Li at 2.12 Å
O ×1 at 0.6426 0.1116 0.4702; neighbours 2 Si at 1.62 Å
O ×1 at 0.0352 0.5827 0.3828; neighbours 1 Si at 1.64 Å, 2 Fe at 2.01–2.13 Å, 1 Li at 2.01 Å
O ×1 at 0.3767 0.3688 0.4795; neighbours 1 Si at 1.60 Å, 1 Fe at 1.91 Å, 1 Li at 2.13 Å
O ×1 at 0.7951 0.0297 0.0611; neighbours 1 Si at 1.64 Å, 2 Fe at 2.02–2.15 Å, 1 Li at 2.02 Å
O ×1 at 0.6471 0.2753 0.6372; neighbours 2 Si at 1.62 Å
O ×1 at 0.3529 0.3901 0.0297; neighbours 2 Si at 1.62 Å
O ×1 at 0.2053 0.6344 0.6011; neighbours 1 Si at 1.63 Å, 1 Li at 2.01 Å, 1 Sc at 2.09 Å, 1 Fe at 2.15 Å
O ×1 at 0.8866 0.1956 0.8211; neighbours 1 Si at 1.60 Å, 1 Fe at 1.91 Å, 1 Li at 2.12 Å
O ×1 at 0.6249 0.2986 0.1865; neighbours 1 Si at 1.60 Å, 1 Fe at 1.91 Å, 1 Li at 2.14 Å
O ×1 at 0.9657 0.0837 0.2831; neighbours 1 Si at 1.63 Å, 1 Li at 2.01 Å, 2 Fe at 2.02–2.14 Å
O ×1 at 0.6365 0.4505 0.7980; neighbours 2 Si at 1.62 Å
O ×1 at 0.3582 0.5552 0.1959; neighbours 2 Si at 1.62 Å
O ×1 at 0.0282 0.9242 0.7155; neighbours 1 Si at 1.63 Å, 1 Fe at 2.03 Å, 1 Li at 2.04 Å, 1 Sc at 2.19 Å
O ×1 at 0.3786 0.7067 0.8212; neighbours 1 Si at 1.59 Å, 1 Sc at 1.99 Å, 1 Li at 2.10 Å
O ×1 at 0.1045 0.8082 0.1816; neighbours 1 Si at 1.60 Å, 1 Fe at 1.91 Å, 1 Li at 2.12 Å
O ×1 at 0.8015 0.3590 0.3946; neighbours 1 Si at 1.64 Å, 1 Li at 2.01 Å, 2 Fe at 2.02–2.14 Å
O ×1 at 0.6629 0.6028 0.9693; neighbours 2 Si at 1.62 Å
O ×1 at 0.3515 0.7279 0.3602; neighbours 2 Si at 1.62 Å
O ×1 at 0.1984 0.9723 0.9404; neighbours 1 Si at 1.64 Å, 1 Li at 2.01 Å, 2 Fe at 2.02–2.14 Å
O ×1 at 0.6283 0.6289 0.5135; neighbours 1 Si at 1.60 Å, 1 Fe at 1.91 Å, 1 Li at 2.08 Å
O ×1 at 0.9676 0.4147 0.6157; neighbours 1 Si at 1.64 Å, 1 Li at 2.02 Å, 2 Fe at 2.02–2.14 Å
O ×1 at 0.3621 0.8812 0.5372; neighbours 2 Si at 1.62 Å
O ×1 at 0.8875 0.5290 0.1574; neighbours 1 Si at 1.60 Å, 1 Fe at 1.92 Å, 1 Li at 2.08 Å
O ×1 at 0.7956 0.6957 0.7234; neighbours 1 Si at 1.63 Å, 1 Fe at 2.02 Å, 1 Li at 2.04 Å, 1 Sc at 2.17 Å
O ×1 at 0.6320 0.7831 0.1334; neighbours 2 Si at 1.62 Å
O ×1 at 0.6263 0.9588 0.8529; neighbours 1 Si at 1.60 Å, 1 Fe at 1.92 Å, 1 Li at 2.14 Å
O ×1 at 0.9663 0.7523 0.9558; neighbours 1 Si at 1.63 Å, 1 Li at 1.99 Å, 1 Sc at 2.09 Å, 1 Fe at 2.14 Å
O ×1 at 0.6447 0.9440 0.3036; neighbours 2 Si at 1.62 Å
O ×1 at 0.8928 0.8584 0.4837; neighbours 1 Si at 1.60 Å, 1 Fe at 1.91 Å, 1 Li at 2.16 Å
Volume 623.2 Å³ per formula unit, formation energy -16346 kJ/mol

---

Crystal structures (±0.07 eV/atom)

SrCaMn2O6
Space group Pmc2_1 (No. 26), 20 atoms in the conventional cell
Cell: a = 7.511 Å, b = 5.322 Å, c = 5.309 Å
Sr ×2 at 0.0000 0.2475 0.0156; neighbours 12 O at 2.45–3.03 Å
Ca ×2 at 0.5000 0.2534 0.9725; neighbours 12 O at 2.36–2.99 Å
Mn ×4 at 0.7456 0.2481 0.4958; neighbours 6 O at 1.87–1.93 Å
O ×4 at 0.7148 0.4722 0.2246; neighbours 2 Mn at 1.88–1.93 Å, 2 Ca at 2.40–2.54 Å, 2 Sr at 2.69–3.03 Å
O ×4 at 0.2314 0.0265 0.7784; neighbours 2 Mn at 1.87–1.92 Å, 2 Sr at 2.45–2.66 Å, 2 Ca at 2.57–2.99 Å
O ×2 at 0.5000 0.1883 0.5129; neighbours 2 Mn at 1.87 Å, 4 Ca at 2.36–2.98 Å
O ×2 at 0.0000 0.2914 0.5014; neighbours 2 Mn at 1.93 Å, 4 Sr at 2.45–2.87 Å
Volume 106.1 Å³ per formula unit, formation energy -2.518 eV/atom

---

Li2FeF4
Space group I-4 (No. 82), 14 atoms in the conventional cell
Cell: a = 4.872 Å, c = 7.410 Å
Li ×2 at 0.0000 0.5000 0.7500; neighbours 4 F at 1.87 Å
Li ×2 at 0.5000 0.5000 0.5000; neighbours 4 F at 1.82 Å
Fe ×2 at 0.5000 0.0000 0.7500; neighbours 4 F at 1.95 Å
F ×8 at 0.2917 0.2794 0.3573; neighbours 2 Li at 1.82–1.87 Å, 1 Fe at 1.95 Å
Volume 87.9 Å³ per formula unit, formation energy -2.769 eV/atom

---

Th2Ir3Ge3
Space group P4/mmm (No. 123), 8 atoms in the conventional cell
Cell: a = 2.919 Å, c = 20.593 Å
Th ×2 at 0.5000 0.5000 0.7590; neighbours 5 Ir at 2.58–3.90 Å, 8 Th at 2.92–4.13 Å, 1 Ge at 2.98 Å
Ge ×2 at 0.5000 0.5000 0.3857; neighbours 1 Ir at 2.35 Å, 1 Th at 2.98 Å
Ge ×1 at 0.5000 0.5000 0.0000; neighbours 2 Ir at 2.38 Å
Ir ×2 at 0.5000 0.5000 0.1156; neighbours 1 Ge at 2.38 Å, 5 Th at 2.58–3.90 Å, 4 Ir at 2.92 Å
Ir ×1 at 0.5000 0.5000 0.5000; neighbours 2 Ge at 2.35 Å, 4 Ir at 2.92 Å
Volume 175.5 Å³ per formula unit, formation energy 0.889 eV/atom

---

Ba2TiVS6
Space group Cm (No. 8), 20 atoms in the conventional cell
Cell: a = 11.566 Å, b = 6.734 Å, c = 5.614 Å, β = 90.36 °
Ba ×2 at 0.8374 0.5000 0.7547; neighbours 12 S at 3.32–3.50 Å
Ba ×2 at 0.1640 0.5000 0.2465; neighbours 12 S at 3.33–3.50 Å
Ti ×2 at 0.5217 0.5000 0.4984; neighbours 6 S at 2.27–2.61 Å, 2 V at 2.84–2.87 Å
V ×2 at 0.4760 0.5000 0.9946; neighbours 6 S at 2.21–2.60 Å, 2 Ti at 2.84–2.87 Å
S ×4 at 0.9167 0.2472 0.2522; neighbours 1 V at 2.31 Å, 1 Ti at 2.48 Å, 4 Ba at 3.33–3.43 Å
S ×2 at 0.6694 0.5000 0.2336; neighbours 1 Ti at 2.27 Å, 1 V at 2.60 Å, 4 Ba at 3.33–3.50 Å
S ×4 at 0.0837 0.7528 0.7642; neighbours 1 Ti at 2.34 Å, 1 V at 2.45 Å, 4 Ba at 3.32–3.50 Å
S ×2 at 0.3299 0.5000 0.7395; neighbours 1 V at 2.21 Å, 1 Ti at 2.61 Å, 4 Ba at 3.36–3.44 Å
Volume 218.6 Å³ per formula unit, formation energy -1.753 eV/atom

---

Pb5As3BrO12
Space group P6_3/m (No. 176), 42 atoms in the conventional cell
Cell: a = 10.312 Å, c = 7.337 Å
As ×6 at 0.4119 0.3807 0.7500; neighbours 4 O at 1.68–1.71 Å
Pb ×6 at 0.2614 0.0149 0.7500; neighbours 5 O at 2.33–2.64 Å, 2 Br at 3.20 Å
Pb ×4 at 0.6667 0.3333 0.4934; neighbours 9 O at 2.53–2.91 Å
Br ×2 at 0.0000 0.0000 0.5000; neighbours 6 Pb at 3.20 Å
O ×6 at 0.1548 0.6576 0.7500; neighbours 1 As at 1.68 Å, 2 Pb at 2.53 Å
O ×6 at 0.6030 0.4783 0.7500; neighbours 1 As at 1.71 Å, 3 Pb at 2.33–2.68 Å
O ×12 at 0.3622 0.2671 0.5665; neighbours 1 As at 1.69 Å, 3 Pb at 2.60–2.91 Å
Volume 337.8 Å³ per formula unit, formation energy -1.436 eV/atom

---

Ba2CaCuSb2F14
Space group C2/c (No. 15), 80 atoms in the conventional cell
Cell: a = 14.058 Å, b = 5.300 Å, c = 16.411 Å, β = 91.97 °
Ba ×8 at 0.1731 0.9261 0.1183; neighbours 10 F at 2.59–3.40 Å
Ca ×4 at 0.5000 0.9619 0.2500; neighbours 8 F at 2.26–2.57 Å
Cu ×4 at 0.5000 0.0000 0.5000; neighbours 4 F at 1.87–1.96 Å
Sb ×8 at 0.1199 0.9677 0.3738; neighbours 5 F at 2.00–2.16 Å
F ×8 at 0.4884 0.3812 0.8312; neighbours 1 Sb at 2.11 Å, 1 Ca at 2.26 Å, 1 Ba at 2.65 Å
F ×8 at 0.1528 0.7302 0.9559; neighbours 1 Sb at 2.13 Å, 2 Ba at 2.87–2.89 Å
F ×8 at 0.2315 0.4231 0.1268; neighbours 1 Sb at 2.10 Å, 2 Ba at 2.76–2.79 Å
F ×8 at 0.0244 0.6090 0.1128; neighbours 1 Cu at 1.96 Å, 1 Ca at 2.42 Å, 1 Ba at 2.68 Å
F ×8 at 0.1553 0.2427 0.2971; neighbours 1 Sb at 2.00 Å, 1 Ca at 2.57 Å, 2 Ba at 2.91–3.40 Å
F ×8 at 0.1196 0.7559 0.2616; neighbours 1 Sb at 2.16 Å, 1 Ca at 2.30 Å, 1 Ba at 2.65 Å
F ×8 at 0.4260 0.7127 0.4804; neighbours 1 Cu at 1.87 Å, 1 Ba at 2.59 Å
Volume 305.5 Å³ per formula unit, formation energy -3.114 eV/atom